## Crystal structures (calculated, ±0.03 eV per atom)

### MgCo3FeO8
Space group R-3m (No. 166), 39 atoms in the conventional cell
Cell: a = 5.664 Å, c = 14.481 Å
Mg ×3 at 0.0000 0.0000 0.5000
Fe ×3 at 0.3333 0.6667 0.6667
Co ×9 at 0.1667 0.8333 0.3333
O ×18 at 0.3150 0.1575 0.4036
O ×6 at 0.3333 0.6667 0.3967
Volume 134.1 Å³ per formula unit, formation energy -19.23 eV per formula unit
Same arrangement of atoms: MgMn3VO8, MgCo3MnO8, LiTi3VO8, MgCo3TiO8

---

### MgCo5Fe3O16
Space group Cm (No. 8), 50 atoms in the conventional cell
Cell: a = 9.506 Å, b = 5.608 Å, c = 8.728 Å, β = 91.49 °
Mg ×2 at 0.8236 0.0000 0.4479
Fe ×2 at 0.1631 0.0000 0.2009
Fe ×4 at 0.5859 0.7450 0.7146
Co ×4 at 0.4155 0.7558 0.2018
Co ×2 at 0.3371 0.0000 0.4814
Co ×2 at 0.8333 0.0000 0.7314
Co ×2 at 0.6666 0.0000 0.9868
O ×4 at 0.4175 0.7385 0.5983
O ×2 at 0.4821 0.0000 0.3338
O ×2 at 0.3255 0.0000 0.0942
O ×2 at 0.9977 0.0000 0.3153
O ×2 at 0.0089 0.0000 0.8291
O ×4 at 0.2607 0.7820 0.3356
O ×2 at 0.8324 0.0000 0.1001
O ×2 at 0.1719 0.0000 0.6063
O ×4 at 0.7406 0.7789 0.8495
O ×2 at 0.6684 0.0000 0.6061
O ×4 at 0.5815 0.7476 0.0955
O ×2 at 0.5192 0.0000 0.8373
Volume 232.5 Å³ per formula unit, formation energy -31.77 eV per formula unit